# Relaxed crystal structures (computed, ±1.2 kcal/mol per atom)

### Ho2AlGe3
Space group Pnma (No. 62), 24 atoms in the conventional cell
Cell: a = 6.721 Å, b = 4.129 Å, c = 17.543 Å
Ho ×4; neighbours 9 Ge at 2.93–3.28 Å, 2 Al at 3.30 Å, 7 Ho at 3.70–4.13 Å
Ho ×4; neighbours 7 Ge at 2.92–3.02 Å, 3 Al at 3.24–3.30 Å, 7 Ho at 3.70–4.27 Å
Al ×4; neighbours 4 Ge at 2.53–2.66 Å, 5 Ho at 3.24–3.30 Å
Ge ×4; neighbours 3 Al at 2.53–2.66 Å, 4 Ho at 2.94–3.03 Å
Ge ×4; neighbours 2 Ge at 2.55–2.62 Å, 6 Ho at 2.92–3.28 Å
Ge ×4; neighbours 1 Al at 2.54 Å, 2 Ge at 2.55–2.62 Å, 6 Ho at 2.97–3.06 Å
Volume 121.7 Å³ per formula unit, formation energy -101 kcal/mol

### Na4Al3Ge3IO12
Space group P-43n (No. 218), 46 atoms in the conventional cell
Cell: a = 9.140 Å
Na ×8; neighbours 3 O at 2.30 Å, 1 I at 3.05 Å
Al ×6; neighbours 4 O at 1.75 Å
Ge ×6; neighbours 4 O at 1.73 Å
I ×2; neighbours 4 Na at 3.05 Å
O ×24; neighbours 1 Ge at 1.73 Å, 1 Al at 1.75 Å, 1 Na at 2.30 Å
Volume 381.7 Å³ per formula unit, formation energy -1337 kcal/mol
Same arrangement of atoms: Na4Ga3Si3IO12, Li4Be3As3BrO12, Be3Mn4Si3SeO12, Be3Mn4Si3TeO12

### KAlGeO4
Space group P6_3 (No. 173), 168 atoms in the conventional cell
Cell: a = 18.348 Å, c = 8.552 Å
K ×2; neighbours 12 O at 2.78–3.50 Å
K ×6; neighbours 8 O at 2.69–3.51 Å
K ×6; neighbours 9 O at 2.64–3.54 Å
K ×6; neighbours 9 O at 2.64–3.54 Å
K ×2; neighbours 12 O at 2.80–3.44 Å
K ×2; neighbours 12 O at 2.82–3.40 Å
Al ×6; neighbours 4 O at 1.75 Å
Al ×6; neighbours 4 O at 1.74–1.76 Å
Al ×6; neighbours 4 O at 1.75 Å
Al ×6; neighbours 4 O at 1.70–1.75 Å
Ge ×6; neighbours 4 O at 1.71–1.74 Å
Ge ×6; neighbours 4 O at 1.73 Å
Ge ×6; neighbours 4 O at 1.74 Å
Ge ×6; neighbours 4 O at 1.74 Å
O ×6; neighbours 1 Ge at 1.74 Å, 1 Al at 1.75 Å, 2 K at 2.80–3.07 Å
O ×6; neighbours 1 Ge at 1.74 Å, 1 Al at 1.75 Å, 3 K at 2.64–3.51 Å
O ×6; neighbours 1 Ge at 1.74 Å, 1 Al at 1.75 Å, 2 K at 2.70–3.12 Å
O ×6; neighbours 1 Ge at 1.74 Å, 1 Al at 1.76 Å, 2 K at 2.76–3.26 Å
O ×6; neighbours 1 Ge at 1.74 Å, 1 Al at 1.76 Å, 3 K at 2.65–3.41 Å
O ×6; neighbours 1 Ge at 1.74 Å, 1 Al at 1.75 Å, 3 K at 2.72–3.46 Å
O ×6; neighbours 1 Ge at 1.74 Å, 1 Al at 1.75 Å, 2 K at 2.78–3.10 Å
O ×6; neighbours 1 Ge at 1.74 Å, 1 Al at 1.75 Å, 2 K at 2.71–3.11 Å
O ×6; neighbours 1 Ge at 1.74 Å, 1 Al at 1.76 Å, 3 K at 2.71–3.50 Å
O ×6; neighbours 1 Ge at 1.74 Å, 1 Al at 1.75 Å, 3 K at 2.70–3.54 Å
O ×6; neighbours 1 Al at 1.70 Å, 1 Ge at 1.71 Å, 2 K at 3.24–3.54 Å
O ×6; neighbours 1 Ge at 1.73 Å, 1 Al at 1.75 Å, 3 K at 2.70–3.50 Å
O ×6; neighbours 1 Ge at 1.74 Å, 1 Al at 1.74 Å, 2 K at 2.69–3.40 Å
O ×6; neighbours 1 Ge at 1.74 Å, 1 Al at 1.75 Å, 2 K at 2.64–3.20 Å
O ×6; neighbours 1 Ge at 1.74 Å, 1 Al at 1.75 Å, 2 K at 2.82–3.03 Å
O ×6; neighbours 1 Ge at 1.74 Å, 1 Al at 1.75 Å, 2 K at 2.70–3.11 Å
Volume 103.9 Å³ per formula unit, formation energy -425 kcal/mol

### La2Al3Ge4
Space group Cmce (No. 64), 36 atoms in the conventional cell
Cell: a = 6.098 Å, b = 15.187 Å, c = 7.949 Å
La ×8; neighbours 8 Ge at 3.11–3.25 Å, 7 Al at 3.28–3.74 Å, 3 La at 3.71–4.04 Å
Al ×8; neighbours 5 Ge at 2.53–2.87 Å, 4 La at 3.28–3.43 Å
Al ×4; neighbours 6 Ge at 2.61–2.87 Å, 6 La at 3.57–3.74 Å
Ge ×8; neighbours 3 Al at 2.53–2.61 Å, 4 La at 3.20 Å
Ge ×8; neighbours 5 Al at 2.65–2.87 Å, 4 La at 3.11–3.25 Å
Volume 184.0 Å³ per formula unit, formation energy -115 kcal/mol